Relaxed crystal structures (calculated, ±5 kJ/mol per atom)

CeVO4
Space group I4_1/amd (No. 141), 24 atoms in the conventional cell
Cell: a = 7.369 Å, c = 6.465 Å
Ce ×4; neighbours 8 O at 2.42–2.51 Å
V ×4; neighbours 4 O at 1.71 Å
O ×16; neighbours 1 V at 1.71 Å, 2 Ce at 2.42–2.51 Å
Volume 87.8 Å³ per formula unit, formation energy −1850 kJ/mol
Same arrangement of atoms: EuVO4, BiVO4, CePO4, YPO4

SrMg14C
Space group P1 (No. 1), 16 atoms in the conventional cell
Cell: a = 6.151 Å, b = 6.336 Å, c = 11.248 Å, α = 98.39 °, β = 90.36 °, γ = 118.33 °
Sr ×1; neighbours 1 C at 2.60 Å, 13 Mg at 3.13–3.87 Å
Mg ×1; neighbours 11 Mg at 3.01–3.42 Å
Mg ×1; neighbours 9 Mg at 3.08–3.47 Å
Mg ×1; neighbours 8 Mg at 2.96–3.49 Å, 2 Sr at 3.34–3.38 Å
Mg ×1; neighbours 11 Mg at 3.03–3.42 Å
Mg ×1; neighbours 1 C at 2.16 Å, 7 Mg at 2.99–3.20 Å, 2 Sr at 3.23–3.25 Å
Mg ×1; neighbours 11 Mg at 2.93–3.38 Å
Mg ×1; neighbours 1 C at 2.19 Å, 9 Mg at 3.03–3.43 Å, 1 Sr at 3.47 Å
Mg ×1; neighbours 9 Mg at 2.92–3.52 Å, 1 Sr at 3.56 Å
Mg ×1; neighbours 1 C at 2.21 Å, 10 Mg at 3.00–3.47 Å, 1 Sr at 3.48 Å
Mg ×1; neighbours 8 Mg at 3.13–3.52 Å, 1 Sr at 3.87 Å
Mg ×1; neighbours 11 Mg at 3.03–3.48 Å, 1 Sr at 3.52 Å
Mg ×1; neighbours 7 Mg at 3.03–3.45 Å, 1 Sr at 3.79 Å
Mg ×1; neighbours 1 C at 2.17 Å, 9 Mg at 3.06–3.48 Å, 1 Sr at 3.44 Å
Mg ×1; neighbours 1 C at 2.19 Å, 8 Mg at 2.92–3.41 Å, 2 Sr at 3.13–3.25 Å
C ×1; neighbours 5 Mg at 2.16–2.21 Å, 1 Sr at 2.60 Å
Volume 380.2 Å³ per formula unit, formation energy 188 kJ/mol

NaNO3
Space group R32 (No. 155), 15 atoms in the conventional cell
Cell: a = 4.991 Å, c = 8.678 Å
Na ×3; neighbours 6 O at 2.39 Å
N ×3; neighbours 3 O at 1.25 Å
O ×9; neighbours 1 N at 1.25 Å, 2 Na at 2.39 Å
Volume 62.4 Å³ per formula unit, formation energy −476 kJ/mol
Same arrangement of atoms: PbBO3

Li2BiP3O10
Space group P2_1 (No. 4), 32 atoms in the conventional cell
Cell: a = 5.155 Å, b = 8.619 Å, c = 9.183 Å, β = 105.03 °
Li ×2; neighbours 4 O at 1.90–2.21 Å
Li ×2; neighbours 5 O at 1.94–2.26 Å
Bi ×2; neighbours 8 O at 2.19–2.91 Å
P ×2; neighbours 4 O at 1.49–1.58 Å
P ×2; neighbours 4 O at 1.50–1.69 Å
P ×2; neighbours 4 O at 1.51–1.60 Å
O ×2; neighbours 1 P at 1.49 Å, 1 Bi at 2.27 Å
O ×2; neighbours 1 P at 1.51 Å, 1 Li at 2.23 Å, 1 Bi at 2.33 Å
O ×2; neighbours 1 P at 1.52 Å, 2 Bi at 2.20–2.84 Å
O ×2; neighbours 1 P at 1.51 Å, 2 Li at 1.90–2.16 Å, 1 Bi at 2.91 Å
O ×2; neighbours 1 P at 1.50 Å, 2 Li at 1.94–2.21 Å
O ×2; neighbours 1 P at 1.51 Å, 2 Li at 1.95 Å
O ×2; neighbours 1 P at 1.52 Å, 1 Li at 2.08 Å, 2 Bi at 2.72–2.77 Å
O ×2; neighbours 1 P at 1.51 Å, 1 Bi at 2.19 Å
O ×2; neighbours 2 P at 1.58–1.60 Å
O ×2; neighbours 2 P at 1.55–1.69 Å, 1 Li at 2.26 Å
Volume 197.0 Å³ per formula unit, formation energy −3622 kJ/mol

Bi3NbO7
Space group Cm (No. 8), 22 atoms in the conventional cell
Cell: a = 6.999 Å, b = 3.659 Å, c = 12.832 Å, β = 101.50 °
Nb ×2; neighbours 8 O at 1.95–2.84 Å
Bi ×2; neighbours 5 O at 2.20–2.49 Å
Bi ×2; neighbours 7 O at 2.18–2.92 Å
Bi ×2; neighbours 7 O at 2.31–2.69 Å
O ×2; neighbours 1 Nb at 1.96 Å, 3 Bi at 2.18–2.63 Å
O ×2; neighbours 3 Nb at 2.03–2.43 Å, 1 Bi at 2.37 Å
O ×2; neighbours 4 Bi at 2.26–2.92 Å
O ×2; neighbours 3 Nb at 2.01–2.84 Å, 1 Bi at 2.49 Å
O ×2; neighbours 4 Bi at 2.21–2.69 Å
O ×2; neighbours 1 Nb at 1.95 Å, 3 Bi at 2.31–2.46 Å
O ×2; neighbours 3 Bi at 2.20–2.29 Å
Volume 161.0 Å³ per formula unit, formation energy −1661 kJ/mol

Ca3H30SiCSO25
Space group P6_3 (No. 173), 122 atoms in the conventional cell
Cell: a = 10.964 Å, c = 10.333 Å
Ca ×6; neighbours 8 O at 2.40–2.51 Å
Si ×2; neighbours 6 O at 1.78 Å
H ×6; neighbours 1 O at 0.97 Å
H ×6; neighbours 1 O at 0.97 Å
H ×6; neighbours 1 O at 0.99 Å
H ×6; neighbours 1 O at 0.97 Å
H ×6; neighbours 1 O at 0.98 Å
H ×6; neighbours 1 O at 0.97 Å
H ×6; neighbours 1 O at 0.99 Å
H ×6; neighbours 1 O at 0.97 Å
H ×6; neighbours 1 O at 0.97 Å
H ×6; neighbours 1 O at 0.97 Å
C ×2; neighbours 3 O at 1.29 Å
S ×2; neighbours 4 O at 1.47 Å
O ×6; neighbours 2 H at 0.97 Å, 1 Ca at 2.43 Å
O ×6; neighbours 2 H at 0.97 Å, 1 Ca at 2.51 Å
O ×6; neighbours 2 H at 0.97 Å, 1 Ca at 2.42 Å
O ×6; neighbours 2 H at 0.97–0.99 Å, 1 Ca at 2.40 Å
O ×6; neighbours 1 C at 1.29 Å
O ×6; neighbours 1 S at 1.48 Å
O ×6; neighbours 1 H at 0.97 Å, 1 Si at 1.78 Å, 2 Ca at 2.43–2.46 Å
O ×6; neighbours 1 H at 0.97 Å, 1 Si at 1.78 Å, 2 Ca at 2.43–2.45 Å
O ×2; neighbours 1 S at 1.47 Å
Volume 537.9 Å³ per formula unit, formation energy −9208 kJ/mol

Cs3V2O2F7
Space group C2/c (No. 15), 56 atoms in the conventional cell
Cell: a = 6.246 Å, b = 10.886 Å, c = 14.664 Å, β = 91.05 °
Cs ×4; neighbours 10 F at 3.02–3.21 Å, 2 O at 3.13 Å
Cs ×8; neighbours 9 F at 3.06–3.47 Å, 3 O at 3.17–3.24 Å
V ×8; neighbours 1 O at 1.61 Å, 5 F at 1.88–2.22 Å
O ×8; neighbours 1 V at 1.61 Å, 4 Cs at 3.13–3.24 Å
F ×8; neighbours 2 V at 1.97–2.22 Å, 4 Cs at 3.10–3.46 Å
F ×4; neighbours 2 V at 2.03 Å, 4 Cs at 3.15–3.47 Å
F ×8; neighbours 1 V at 1.89 Å, 4 Cs at 3.02–3.28 Å
F ×8; neighbours 1 V at 1.88 Å, 4 Cs at 3.03–3.23 Å
Volume 249.2 Å³ per formula unit, formation energy −4109 kJ/mol

EuAg3
Space group I4/mmm (No. 139), 8 atoms in the conventional cell
Cell: a = 4.909 Å, c = 7.283 Å
Eu ×2; neighbours 14 Ag at 3.06–3.64 Å, 4 Eu at 4.91 Å
Ag ×4; neighbours 8 Ag at 3.06–3.47 Å, 4 Eu at 3.06 Å
Ag ×2; neighbours 8 Ag at 3.06 Å, 6 Eu at 3.47–3.64 Å
Volume 87.8 Å³ per formula unit, formation energy −31 kJ/mol